Crystal structure (calculated, from a machine-learned potential, ±0.05 eV per atom)

CsRb2Au7
Space group Amm2 (No. 38), 20 atoms in the conventional cell
Cell: a = 7.279 Å, b = 5.583 Å, c = 13.267 Å
Cs ×2 at 0.5000 0.5000 0.1635
Rb ×2 at 0.0000 0.5000 0.0003
Rb ×2 at 0.5000 0.0000 0.3395
Au ×4 at 0.1941 0.0000 0.1062
Au ×4 at 0.1933 0.5000 0.3931
Au ×4 at 0.0000 0.7510 0.2502
Au ×2 at 0.5000 0.5000 0.4983
Volume 269.6 Å³ per formula unit, formation energy -1.34 eV per formula unit